## Relaxed crystal structures (computed, ±3 kJ/mol per atom)

Li7CuO4
Space group P4_2/nmc (No. 137), 24 atoms in the conventional cell, origin choice 2
Cell: a = 6.560 Å, c = 4.646 Å
Li ×8 at 0.0024 0.5024 0.7500; neighbours 4 O at 1.96–2.07 Å
Li ×4 at 0.7500 0.7500 0.2685; neighbours 4 O at 1.96 Å
Li ×2 at 0.2500 0.7500 0.7500; neighbours 4 O at 2.02 Å
Cu ×2 at 0.2500 0.7500 0.2500; neighbours 4 O at 2.10 Å
O ×8 at 0.7500 0.5087 0.0161; neighbours 7 Li at 1.96–2.07 Å, 1 Cu at 2.10 Å
Volume 100.0 Å³ per formula unit, formation energy -2102 kJ/mol

LiCuO2
Space group C2/m (No. 12), 8 atoms in the conventional cell
Cell: a = 5.678 Å, b = 2.698 Å, c = 5.577 Å, β = 120.58 °
Li ×2 at 0.5000 0.0000 0.5000; neighbours 6 O at 2.12 Å
Cu ×2 at 0.5000 0.5000 0.0000; neighbours 4 O at 1.83 Å
O ×4 at 0.1804 0.5000 0.2486; neighbours 2 Cu at 1.83 Å, 3 Li at 2.12 Å
Volume 36.8 Å³ per formula unit, formation energy -488 kJ/mol